Crystal structures (computed, from a machine-learned potential, ±0.7 kcal/mol per atom)

### Co5MnO12
Space group C2/m (No. 12), 36 atoms in the conventional cell
Cell: a = 4.851 Å, b = 8.443 Å, c = 8.796 Å, β = 90.06 °
Mn ×2 at 0.0000 0.0000 0.0000; neighbours 6 O at 1.89 Å
Co ×4 at 0.5000 0.3333 0.5000; neighbours 6 O at 1.87 Å
Co ×4 at 0.0000 0.3334 0.0000; neighbours 6 O at 1.87 Å
Co ×2 at 0.0000 0.5000 0.5000; neighbours 6 O at 1.87 Å
O ×8 at 0.3321 0.3317 0.1076; neighbours 2 Co at 1.87 Å, 1 Mn at 1.89 Å
O ×8 at 0.3333 0.1666 0.3944; neighbours 3 Co at 1.87 Å
O ×4 at 0.6666 0.5000 0.6058; neighbours 3 Co at 1.87 Å
O ×4 at 0.3374 0.0000 0.1078; neighbours 2 Co at 1.87 Å, 1 Mn at 1.89 Å
Volume 180.1 Å³ per formula unit, formation energy -429 kcal/mol

### CoMn3O8
Space group P4_332 (No. 212), 48 atoms in the conventional cell
Cell: a = 7.968 Å
Mn ×12 at 0.6280 0.6220 0.1250; neighbours 6 O at 1.90 Å
Co ×4 at 0.6250 0.3750 0.8750; neighbours 6 O at 1.88 Å
O ×24 at 0.6149 0.6099 0.8872; neighbours 1 Co at 1.88 Å, 2 Mn at 1.90 Å
O ×8 at 0.6104 0.1104 0.3896; neighbours 3 Mn at 1.90 Å
Volume 126.5 Å³ per formula unit, formation energy -422 kcal/mol
Same arrangement of atoms: Mn3CrO8

### Co2MnO6
Space group C2/m (No. 12), 18 atoms in the conventional cell
Cell: a = 11.919 Å, b = 2.826 Å, c = 5.452 Å, β = 100.56 °
Mn ×2 at 0.0000 0.5000 0.0000; neighbours 6 O at 1.89 Å
Co ×4 at 0.3326 0.5000 0.6661; neighbours 6 O at 1.86–1.88 Å
O ×4 at 0.3393 0.0000 0.8945; neighbours 2 Co at 1.88 Å, 1 Mn at 1.90 Å
O ×4 at 0.0078 0.0000 0.2336; neighbours 1 Co at 1.88 Å, 2 Mn at 1.89 Å
O ×4 at 0.1753 0.5000 0.5616; neighbours 3 Co at 1.86 Å
Volume 90.3 Å³ per formula unit, formation energy -245 kcal/mol